## Crystal structure (computed, from a machine-learned potential, ±0.03 eV per atom)

### LiMn2O3F
Space group Cc (No. 9), 56 atoms in the conventional cell
Cell: a = 13.454 Å, b = 8.071 Å, c = 6.043 Å, β = 115.70 °
Li ×4; neighbours 2 F at 1.86–1.89 Å, 2 O at 1.96–2.01 Å
Li ×4; neighbours 1 F at 1.89 Å, 3 O at 1.95–2.02 Å
Mn ×4; neighbours 2 F at 1.91–2.35 Å, 4 O at 1.91–2.07 Å
Mn ×4; neighbours 5 O at 1.90–2.08 Å, 1 F at 2.35 Å
Mn ×4; neighbours 6 O at 1.85–2.63 Å
Mn ×4; neighbours 5 O at 1.87–2.26 Å, 1 F at 1.98 Å
O ×4; neighbours 3 Mn at 1.91–1.97 Å, 1 Li at 2.01 Å
O ×4; neighbours 3 Mn at 1.85–2.08 Å, 1 Li at 1.95 Å
O ×4; neighbours 3 Mn at 1.93–1.95 Å, 1 Li at 2.01 Å
O ×4; neighbours 5 Mn at 1.96–2.63 Å
O ×4; neighbours 3 Mn at 1.87–2.12 Å, 1 Li at 2.02 Å
O ×4; neighbours 3 Mn at 1.90–2.09 Å, 1 Li at 1.96 Å
F ×4; neighbours 2 Li at 1.86–1.89 Å, 1 Mn at 1.91 Å
F ×4; neighbours 1 Li at 1.89 Å, 3 Mn at 1.98–2.35 Å
Volume 73.9 Å³ per formula unit, formation energy -16.01 eV per formula unit


### Li2Mn2OF6
Space group P1 (No. 1), 22 atoms in the conventional cell
Cell: a = 5.169 Å, b = 6.686 Å, c = 8.278 Å, α = 69.59 °, β = 76.16 °, γ = 83.14 °
Li ×1 at 0.3432 0.7660 0.8990; neighbours 4 F at 1.79–1.92 Å
Li ×1 at 0.8761 0.9770 0.7447; neighbours 4 F at 1.83–1.98 Å
Li ×1 at 0.1173 0.0105 0.2694; neighbours 4 F at 1.82–1.93 Å
Li ×1 at 0.6635 0.2453 0.0823; neighbours 3 F at 1.83–1.91 Å, 1 O at 1.95 Å
Mn ×1 at 0.2640 0.2958 0.8221; neighbours 1 O at 1.80 Å, 5 F at 1.91–2.08 Å
Mn ×1 at 0.8170 0.5176 0.6617; neighbours 4 F at 1.84–2.18 Å, 2 O at 1.86–2.00 Å
Mn ×1 at 0.1870 0.4747 0.3281; neighbours 5 F at 1.82–2.05 Å, 1 O at 1.88 Å
Mn ×1 at 0.7262 0.7107 0.1955; neighbours 1 O at 1.86 Å, 5 F at 1.86–2.13 Å
O ×1 at 0.9260 0.3960 0.8744; neighbours 2 Mn at 1.80–1.86 Å, 1 Li at 1.95 Å
O ×1 at 0.8389 0.5712 0.4055; neighbours 3 Mn at 1.86–2.00 Å
F ×1 at 0.6446 0.8201 0.9730; neighbours 1 Mn at 1.86 Å, 2 Li at 1.92–1.98 Å
F ×1 at 0.4354 0.5817 0.7756; neighbours 1 Li at 1.81 Å, 2 Mn at 2.04–2.08 Å
F ×1 at 0.9112 0.7909 0.6202; neighbours 1 Mn at 1.84 Å, 1 Li at 1.84 Å
F ×1 at 0.6490 0.2424 0.7198; neighbours 1 Li at 1.98 Å, 2 Mn at 1.98–2.01 Å
F ×1 at 0.1727 0.0169 0.8131; neighbours 2 Li at 1.79–1.83 Å, 1 Mn at 2.01 Å
F ×1 at 0.2270 0.4131 0.5790; neighbours 3 Mn at 1.94–2.18 Å
F ×1 at 0.8148 0.9862 0.1922; neighbours 2 Li at 1.83–1.87 Å, 1 Mn at 1.94 Å
F ×1 at 0.3292 0.7484 0.2933; neighbours 1 Li at 1.93 Å, 2 Mn at 1.96–2.04 Å
F ×1 at 0.0923 0.2007 0.3851; neighbours 1 Li at 1.82 Å, 1 Mn at 1.82 Å
F ×1 at 0.5491 0.4262 0.2229; neighbours 2 Mn at 1.91–2.13 Å, 1 Li at 1.91 Å
F ×1 at 0.0830 0.6194 0.0880; neighbours 1 Li at 1.86 Å, 2 Mn at 1.97–2.05 Å
F ×1 at 0.3325 0.1891 0.0551; neighbours 2 Li at 1.88–1.93 Å, 1 Mn at 1.91 Å
Volume 130.1 Å³ per formula unit, formation energy -30.30 eV per formula unit